Crystal structures (calculated, from a machine-learned potential, ±5 kJ/mol per atom)

### AgZn2TaO6
Space group P2_1/m (No. 11), 20 atoms in the conventional cell
Cell: a = 5.526 Å, b = 7.342 Å, c = 5.614 Å, β = 103.03 °
Ta ×2 at 0.5000 0.0000 0.5000; neighbours 6 O at 1.93–2.01 Å
Zn ×2 at 0.4586 0.7500 0.9341; neighbours 5 O at 2.04–2.29 Å
Zn ×2 at 0.9752 0.7500 0.4541; neighbours 4 O at 1.97–2.03 Å
Ag ×2 at 0.0000 0.0000 0.0000; neighbours 6 O at 1.95–2.69 Å
O ×4 at 0.6568 0.4373 0.8458; neighbours 1 Ag at 1.95 Å, 1 Ta at 1.99 Å, 1 Zn at 2.04 Å
O ×4 at 0.2219 0.5745 0.6311; neighbours 1 Ta at 1.93 Å, 2 Zn at 1.97–2.29 Å, 1 Ag at 2.69 Å
O ×2 at 0.3506 0.2500 0.4427; neighbours 2 Ta at 2.01 Å, 1 Zn at 2.01 Å
O ×2 at 0.8644 0.7500 0.0843; neighbours 2 Zn at 2.03–2.21 Å, 2 Ag at 2.08 Å
Volume 111.0 Å³ per formula unit, formation energy -1632 kJ/mol

### Nd14Ag51
Space group P-6 (No. 174), 65 atoms in the conventional cell
Cell: a = 12.722 Å, c = 9.384 Å
Nd ×3 at 0.0042 0.1994 0.0000; neighbours 14 Ag at 3.11–3.37 Å, 3 Nd at 3.98–4.35 Å
Nd ×3 at 0.6651 0.1384 0.0000; neighbours 14 Ag at 3.11–3.32 Å, 3 Nd at 3.98–4.28 Å
Nd ×3 at 0.5995 0.5549 0.5000; neighbours 17 Ag at 3.12–4.32 Å, 3 Nd at 4.39–4.95 Å
Nd ×3 at 0.0483 0.7823 0.5000; neighbours 16 Ag at 2.97–4.16 Å, 3 Nd at 4.39–4.95 Å
Nd ×2 at 0.3333 0.6667 0.8058; neighbours 15 Ag at 3.08–3.31 Å, 1 Nd at 3.64 Å
Ag ×6 at 0.9561 0.1751 0.6538; neighbours 8 Ag at 2.78–3.58 Å, 4 Nd at 3.18–3.29 Å
Ag ×6 at 0.7170 0.1655 0.6521; neighbours 8 Ag at 2.80–3.60 Å, 4 Nd at 3.17–3.33 Å
Ag ×3 at 0.5118 0.6074 0.0000; neighbours 8 Ag at 2.74–2.90 Å, 4 Nd at 3.25–3.28 Å
Ag ×3 at 0.1529 0.7270 0.0000; neighbours 8 Ag at 2.74–2.91 Å, 4 Nd at 3.19–3.31 Å
Ag ×1 at 0.0000 0.0000 0.5000; neighbours 8 Ag at 2.75–2.93 Å, 3 Nd at 3.12 Å
Ag ×1 at 0.6667 0.3333 0.5000; neighbours 8 Ag at 2.75–2.89 Å, 3 Nd at 3.33 Å
Ag ×6 at 0.6620 0.5602 0.8286; neighbours 8 Ag at 2.78–3.60 Å, 4 Nd at 3.11–3.21 Å
Ag ×6 at 0.9991 0.7730 0.8314; neighbours 8 Ag at 2.80–3.58 Å, 4 Nd at 3.11–3.17 Å
Ag ×6 at 0.4058 0.4692 0.7416; neighbours 8 Ag at 2.81–3.09 Å, 4 Nd at 3.12–3.37 Å
Ag ×6 at 0.2576 0.8558 0.7353; neighbours 8 Ag at 2.78–3.09 Å, 4 Nd at 3.08–3.37 Å
Ag ×2 at 0.0000 0.0000 0.7934; neighbours 7 Ag at 2.75–2.90 Å, 6 Nd at 3.17–4.16 Å
Ag ×2 at 0.6667 0.3333 0.7932; neighbours 7 Ag at 2.75–2.94 Å, 6 Nd at 3.14–4.32 Å
Ag ×3 at 0.3139 0.5324 0.5000; neighbours 6 Ag at 2.77–2.95 Å, 5 Nd at 2.97–4.00 Å
Volume 1315.3 Å³ per formula unit, formation energy -1359 kJ/mol
Same arrangement of atoms: Pr14Ag51

### Sm5Ru2
Space group C2/c (No. 15), 28 atoms in the conventional cell
Cell: a = 16.002 Å, b = 6.370 Å, c = 7.263 Å, β = 96.61 °
Sm ×8 at 0.0926 0.8858 0.9163; neighbours 4 Ru at 2.74–3.98 Å, 12 Sm at 3.48–4.06 Å
Sm ×8 at 0.2166 0.4207 0.8138; neighbours 3 Ru at 2.83–3.09 Å, 11 Sm at 3.44–4.06 Å
Sm ×4 at 0.0000 0.4182 0.7500; neighbours 4 Ru at 2.92–2.95 Å, 10 Sm at 3.44–3.84 Å
Ru ×8 at 0.1107 0.7114 0.5777; neighbours 9 Sm at 2.74–3.98 Å
Volume 183.9 Å³ per formula unit, formation energy -169 kJ/mol

### LiCuPO4
Space group P2_1/c (No. 14), 28 atoms in the conventional cell
Cell: a = 5.477 Å, b = 5.872 Å, c = 10.298 Å, β = 114.71 °
Li ×4 at 0.2998 0.8641 0.9289; neighbours 4 O at 1.84–2.16 Å
Cu ×4 at 0.7163 0.8950 0.3607; neighbours 4 O at 1.93–2.05 Å
P ×4 at 0.8324 0.8566 0.6312; neighbours 4 O at 1.53–1.56 Å
O ×4 at 0.1377 0.8608 0.7227; neighbours 1 P at 1.54 Å, 1 Li at 1.93 Å, 1 Cu at 2.00 Å
O ×4 at 0.3203 0.3435 0.7745; neighbours 1 P at 1.53 Å, 1 Cu at 1.93 Å
O ×4 at 0.7723 0.0710 0.5350; neighbours 1 P at 1.55 Å, 1 Li at 1.84 Å, 1 Cu at 1.98 Å
O ×4 at 0.7308 0.6674 0.5146; neighbours 1 P at 1.56 Å, 2 Li at 1.90–2.16 Å, 1 Cu at 2.05 Å
Volume 75.2 Å³ per formula unit, formation energy -1407 kJ/mol

### Ba3Sc2N4
Space group Pnna (No. 52), 36 atoms in the conventional cell
Cell: a = 6.418 Å, b = 11.065 Å, c = 10.278 Å
Ba ×8 at 0.6160 0.6565 0.4161; neighbours 6 N at 2.70–3.45 Å
Ba ×4 at 0.7500 0.0000 0.4066; neighbours 6 N at 2.87–3.21 Å
Sc ×4 at 0.7500 0.0000 0.7373; neighbours 4 N at 2.09–2.12 Å
Sc ×4 at 0.6569 0.7500 0.7500; neighbours 4 N at 2.12–2.15 Å
N ×8 at 0.8590 0.8544 0.6270; neighbours 2 Sc at 2.09–2.15 Å, 5 Ba at 2.78–3.45 Å
N ×8 at 0.5137 0.9028 0.8367; neighbours 2 Sc at 2.12 Å, 4 Ba at 2.70–3.21 Å
Volume 182.4 Å³ per formula unit, formation energy -976 kJ/mol

### TiFeTe
Space group F-43m (No. 216), 12 atoms in the conventional cell
Cell: a = 5.862 Å
Ti ×4 at 0.5000 0.0000 0.0000; neighbours 4 Fe at 2.54 Å, 6 Te at 2.93 Å
Fe ×4 at 0.7500 0.7500 0.7500; neighbours 4 Ti at 2.54 Å, 4 Te at 2.54 Å
Te ×4 at 0.0000 0.5000 0.5000; neighbours 4 Fe at 2.54 Å, 6 Ti at 2.93 Å
Volume 50.4 Å³ per formula unit, formation energy -156 kJ/mol
Same arrangement of atoms: NbRuSb, MgPtSb, NbPtAl, MgCuSb

### C3N4
Space group P-43m (No. 215), 7 atoms in the conventional cell
Cell: a = 3.429 Å
C ×3 at 0.0000 0.0000 0.5000; neighbours 4 N at 1.48 Å
N ×4 at 0.2463 0.2463 0.7537; neighbours 3 C at 1.48 Å
Volume 40.3 Å³ per formula unit, formation energy 467 kJ/mol

### Sr2NdMn2O7
Space group I4/mmm (No. 139), 24 atoms in the conventional cell
Cell: a = 3.825 Å, c = 19.857 Å
Sr ×4 at 0.0000 0.0000 0.3170; neighbours 9 O at 2.46–2.71 Å
Nd ×2 at 0.5000 0.5000 0.0000; neighbours 12 O at 2.61–2.70 Å
Mn ×4 at 0.5000 0.5000 0.4030; neighbours 6 O at 1.91–1.93 Å
O ×4 at 0.5000 0.5000 0.3071; neighbours 1 Mn at 1.91 Å, 5 Sr at 2.46–2.71 Å
O ×8 at 0.0000 0.5000 0.4103; neighbours 2 Mn at 1.92 Å, 2 Nd at 2.61 Å, 2 Sr at 2.66 Å
O ×2 at 0.0000 0.0000 0.0000; neighbours 2 Mn at 1.93 Å, 4 Nd at 2.70 Å
Volume 145.2 Å³ per formula unit, formation energy -3313 kJ/mol
Same arrangement of atoms: Sr2LaMn2O7, Ca2LaMn2O7, RbK2Mn2F7, BaLa2Fe2O7